## Polymorphs of Nd3Sm (computed, ±0.6 kcal/mol)

A) Pm-3m, 130.8 Å³ per formula unit, relative energy 0.0 kcal/mol; a = 5.077 Å
   Nd (0.500, 0.000, 0.000): 4 Sm at 3.59 Å, 8 Nd at 3.59 Å
   Sm (0.500, 0.500, 0.500): 12 Nd at 3.59 Å

B) P6_3/mmc, 132.4 Å³ per formula unit, relative energy 0.0 kcal/mol; a = 7.243 Å, c = 5.830 Å
   Nd (0.334, 0.167, 0.750): 4 Sm at 3.58–3.62 Å, 8 Nd at 3.59–3.63 Å
   Sm (0.667, 0.333, 0.250): 12 Nd at 3.58–3.62 Å